Crystal structures (computed, from a machine-learned potential, ±5 kJ/mol per atom)

### CsAcO3
Space group Pm-3m (No. 221), 5 atoms in the conventional cell
Cell: a = 4.644 Å
Cs ×1 at 0.0000 0.0000 0.0000; neighbours 12 O at 3.28 Å
Ac ×1 at 0.5000 0.5000 0.5000; neighbours 6 O at 2.32 Å
O ×3 at 0.5000 0.5000 0.0000; neighbours 2 Ac at 2.32 Å, 4 Cs at 3.28 Å
Volume 100.1 Å³ per formula unit, formation energy -934 kJ/mol

### HPTeO5
Space group P1 (No. 1), 16 atoms in the conventional cell
Cell: a = 5.093 Å, b = 5.223 Å, c = 8.028 Å, α = 100.12 °, β = 101.42 °, γ = 91.55 °
Te ×1 at 0.4913 0.5201 0.5083; neighbours 5 O at 1.88–2.13 Å
Te ×1 at 0.0317 0.9756 0.0138; neighbours 5 O at 1.89–2.16 Å
P ×1 at 0.6073 0.9586 0.2897; neighbours 4 O at 1.52–1.55 Å
P ×1 at 0.4484 0.0766 0.7700; neighbours 4 O at 1.53–1.55 Å
H ×1 at 0.9065 0.3234 0.2161; neighbours 1 O at 0.98 Å
H ×1 at 0.9490 0.6432 0.6460; neighbours 1 O at 0.97 Å
O ×1 at 0.8077 0.5465 0.6790; neighbours 1 H at 0.97 Å, 1 Te at 1.88 Å
O ×1 at 0.6952 0.2500 0.3583; neighbours 1 P at 1.55 Å, 1 Te at 2.12 Å
O ×1 at 0.3701 0.2412 0.6294; neighbours 1 P at 1.53 Å, 1 Te at 2.03 Å
O ×1 at 0.7251 0.8702 0.1292; neighbours 1 P at 1.53 Å, 1 Te at 2.08 Å
O ×1 at 0.3027 0.9145 0.2452; neighbours 1 P at 1.52 Å, 1 Te at 2.16 Å
O ×1 at 0.7534 0.0963 0.8274; neighbours 1 P at 1.53 Å, 1 Te at 2.05 Å
O ×1 at 0.3170 0.1741 0.9234; neighbours 1 P at 1.53 Å, 1 Te at 2.08 Å
O ×1 at 0.7166 0.8013 0.4308; neighbours 1 P at 1.54 Å, 1 Te at 2.09 Å
O ×1 at 0.3410 0.7924 0.6923; neighbours 1 P at 1.55 Å, 1 Te at 2.13 Å
O ×1 at 0.0369 0.3160 0.1411; neighbours 1 H at 0.98 Å, 1 Te at 1.89 Å
Volume 102.8 Å³ per formula unit, formation energy -1308 kJ/mol